# Crystal structures (calculated, ±5 kJ/mol per atom)

### Be3Fe
Space group Pm-3m (No. 221), 4 atoms in the conventional cell
Cell: a = 3.244 Å
Be ×3 at 0.0000 0.5000 0.5000; neighbours 8 Be at 2.29 Å, 4 Fe at 2.29 Å
Fe ×1 at 0.0000 0.0000 0.0000; neighbours 12 Be at 2.29 Å, 6 Fe at 3.24 Å
Volume 34.1 Å³ per formula unit, formation energy -59 kJ/mol

### Mg6NiCO8
Space group Amm2 (No. 38), 32 atoms in the conventional cell
Cell: a = 8.799 Å, b = 5.809 Å, c = 5.834 Å
Mg ×2 at 0.0000 0.0000 0.9950; neighbours 6 O at 2.06–2.29 Å
Mg ×2 at 0.0000 0.0000 0.4947; neighbours 6 O at 2.01–2.06 Å
Mg ×8 at 0.7550 0.7510 0.7447; neighbours 6 O at 2.06–2.31 Å
Ni ×2 at 0.5000 0.0000 0.9969; neighbours 6 O at 2.11–2.13 Å
C ×2 at 0.5000 0.0000 0.4484; neighbours 2 O at 1.35 Å
O ×4 at 0.7394 0.0000 0.9946; neighbours 5 Mg at 2.06–2.29 Å, 1 Ni at 2.11 Å
O ×4 at 0.7715 0.0000 0.4950; neighbours 5 Mg at 2.01–2.07 Å
O ×4 at 0.5000 0.1860 0.3084; neighbours 1 C at 1.35 Å, 2 Ni at 2.11–2.13 Å, 2 Mg at 2.31 Å
O ×4 at 0.0000 0.7501 0.7449; neighbours 6 Mg at 2.06–2.16 Å
Volume 149.1 Å³ per formula unit, formation energy -3715 kJ/mol

### Cu2Cr3TaS8
Space group Pmc2_1 (No. 26), 28 atoms in the conventional cell
Cell: a = 3.428 Å, b = 12.877 Å, c = 10.858 Å
Ta ×2 at 0.0000 0.1268 0.9056; neighbours 6 S at 2.35–2.52 Å
Cr ×2 at 0.0000 0.6043 0.9557; neighbours 6 S at 2.32–2.45 Å
Cr ×2 at 0.5000 0.8277 0.0566; neighbours 6 S at 2.36–2.50 Å
Cr ×2 at 0.5000 0.3206 0.0966; neighbours 6 S at 2.34–2.53 Å
Cu ×2 at 0.0000 0.4699 0.7079; neighbours 5 S at 2.36–2.54 Å
Cu ×2 at 0.5000 0.1462 0.2794; neighbours 5 S at 2.42–2.52 Å
S ×2 at 0.5000 0.9948 0.9402; neighbours 2 Ta at 2.44 Å, 1 Cr at 2.50 Å, 1 Cu at 2.52 Å
S ×2 at 0.0000 0.4290 0.0270; neighbours 3 Cr at 2.34–2.39 Å, 1 Cu at 2.36 Å
S ×2 at 0.0000 0.7815 0.9180; neighbours 3 Cr at 2.32–2.36 Å, 2 Cu at 2.46 Å
S ×2 at 0.5000 0.6485 0.1078; neighbours 3 Cr at 2.37–2.45 Å, 2 Cu at 2.54 Å
S ×2 at 0.5000 0.2603 0.8881; neighbours 1 Cr at 2.39 Å, 2 Ta at 2.43 Å
S ×2 at 0.0000 0.1823 0.1286; neighbours 2 Cu at 2.42 Å, 2 Cr at 2.50 Å, 1 Ta at 2.52 Å
S ×2 at 0.5000 0.5826 0.7989; neighbours 3 Cr at 2.43–2.53 Å, 2 Cu at 2.45 Å
S ×2 at 0.0000 0.8900 0.1896; neighbours 1 Ta at 2.35 Å, 2 Cr at 2.38 Å
Volume 239.6 Å³ per formula unit, formation energy -971 kJ/mol

### Ca2NF
Space group R-3m (No. 166), 12 atoms in the conventional cell
Cell: a = 3.528 Å, c = 17.028 Å
Ca ×6 at 0.0000 0.0000 0.2604; neighbours 3 N at 2.39 Å, 3 F at 2.59 Å
N ×3 at 0.6667 0.3333 0.3333; neighbours 6 Ca at 2.39 Å
F ×3 at 0.3333 0.6667 0.1667; neighbours 6 Ca at 2.59 Å
Volume 61.2 Å³ per formula unit, formation energy -838 kJ/mol

### Mn5CrO8
Space group C2/m (No. 12), 28 atoms in the conventional cell
Cell: a = 10.685 Å, b = 5.815 Å, c = 5.851 Å, β = 122.50 °
Mn ×4 at 0.8720 0.5000 0.6158; neighbours 4 O at 2.02–2.07 Å
Mn ×2 at 0.5000 0.5000 0.5000; neighbours 6 O at 1.93–2.24 Å
Mn ×4 at 0.7500 0.2500 0.0000; neighbours 6 O at 1.92–2.20 Å
Cr ×2 at 0.0000 0.0000 0.0000; neighbours 6 O at 1.98–2.03 Å
O ×4 at 0.7754 0.0000 0.7999; neighbours 3 Mn at 1.97–2.07 Å, 1 Cr at 2.03 Å
O ×4 at 0.7524 0.0000 0.2174; neighbours 4 Mn at 1.92–2.24 Å
O ×8 at 0.9936 0.2228 0.2504; neighbours 3 Mn at 1.93–2.20 Å, 1 Cr at 1.98 Å
Volume 153.3 Å³ per formula unit, formation energy -2905 kJ/mol

### Hf2N2O
Space group P-3m1 (No. 164), 40 atoms in the conventional cell
Cell: a = 6.405 Å, c = 15.670 Å
Hf ×2 at 0.6667 0.3333 0.9552; neighbours 4 N at 2.06 Å
Hf ×2 at 0.6667 0.3333 0.3315; neighbours 3 O at 2.10 Å, 3 N at 2.19 Å
Hf ×3 at 0.5000 0.0000 0.5000; neighbours 2 O at 2.08 Å, 4 N at 2.21 Å
Hf ×6 at 0.8327 0.1673 0.1654; neighbours 2 O at 2.09 Å, 4 N at 2.18–2.21 Å
Hf ×2 at 0.0000 0.0000 0.6279; neighbours 4 N at 2.07–2.09 Å
Hf ×1 at 0.0000 0.0000 0.0000; neighbours 6 N at 2.20 Å
N ×2 at 0.6667 0.3333 0.0869; neighbours 4 Hf at 2.06–2.21 Å
N ×6 at 0.8227 0.1773 0.4171; neighbours 4 Hf at 2.09–2.21 Å
N ×6 at 0.8444 0.1556 0.9132; neighbours 4 Hf at 2.08–2.20 Å
N ×2 at 0.0000 0.0000 0.7598; neighbours 4 Hf at 2.07–2.20 Å
O ×6 at 0.5268 0.4732 0.2412; neighbours 3 Hf at 2.09 Å
O ×2 at 0.6667 0.3333 0.5602; neighbours 3 Hf at 2.08 Å
Volume 69.6 Å³ per formula unit, formation energy -1098 kJ/mol

### KN3O4
Space group P2_1/c (No. 14), 32 atoms in the conventional cell
Cell: a = 6.563 Å, b = 8.952 Å, c = 8.996 Å, β = 128.49 °
K ×4 at 0.9728 0.1536 0.8325; neighbours 9 O at 2.76–3.08 Å, 2 N at 3.00–3.29 Å
N ×4 at 0.5786 0.6606 0.1266; neighbours 2 O at 1.24 Å, 1 N at 1.35 Å
N ×4 at 0.6476 0.1235 0.4094; neighbours 2 N at 1.35–1.38 Å, 2 K at 3.00–3.29 Å
N ×4 at 0.6204 0.0391 0.2696; neighbours 2 O at 1.22 Å, 1 N at 1.38 Å
O ×4 at 0.5709 0.4624 0.3451; neighbours 1 N at 1.22 Å, 2 K at 2.90–3.08 Å
O ×4 at 0.8178 0.4590 0.7818; neighbours 1 N at 1.23 Å, 2 K at 2.78–2.85 Å
O ×4 at 0.7951 0.6594 0.2852; neighbours 1 N at 1.24 Å, 3 K at 2.76–2.96 Å
O ×4 at 0.4505 0.2944 0.0158; neighbours 1 N at 1.24 Å, 2 K at 2.77–2.82 Å
Volume 103.4 Å³ per formula unit, formation energy -293 kJ/mol

### GdH2C2NSO9
Space group P2_1/c (No. 14), 64 atoms in the conventional cell
Cell: a = 6.486 Å, b = 8.623 Å, c = 15.267 Å, β = 115.09 °
Gd ×4 at 0.1766 0.2624 0.9208; neighbours 8 O at 2.26–2.53 Å
H ×4 at 0.2014 0.0275 0.0688; neighbours 1 O at 0.97 Å
H ×4 at 0.3456 0.9487 0.0230; neighbours 1 O at 0.98 Å
C ×4 at 0.1609 0.9820 0.7632; neighbours 2 O at 1.20 Å
C ×4 at 0.8628 0.9811 0.7650; neighbours 2 O at 1.20 Å
S ×4 at 0.2085 0.6733 0.9611; neighbours 4 O at 1.45–1.49 Å
N ×4 at 0.4259 0.1924 0.6716
O ×4 at 0.2464 0.5062 0.9810; neighbours 1 S at 1.47 Å, 1 Gd at 2.26 Å
O ×4 at 0.4310 0.7541 0.0124; neighbours 1 S at 1.49 Å, 1 Gd at 2.31 Å
O ×4 at 0.1137 0.7066 0.8587; neighbours 1 S at 1.45 Å
O ×4 at 0.0580 0.7325 0.0038; neighbours 1 S at 1.48 Å, 1 Gd at 2.26 Å
O ×4 at 0.2813 0.0672 0.8270; neighbours 1 C at 1.20 Å, 1 Gd at 2.48 Å
O ×4 at 0.8713 0.0646 0.8303; neighbours 1 C at 1.21 Å, 1 Gd at 2.53 Å
O ×4 at 0.7382 0.8970 0.7019; neighbours 1 C at 1.20 Å, 1 Gd at 2.46 Å
O ×4 at 0.1550 0.8976 0.6995; neighbours 1 C at 1.20 Å, 1 Gd at 2.45 Å
O ×4 at 0.2676 0.0450 0.0237; neighbours 2 H at 0.97 Å, 1 Gd at 2.35 Å
Volume 193.3 Å³ per formula unit, formation energy -2007 kJ/mol